Crystal structure (computed, from a machine-learned potential, ±1.2 kcal/mol per atom)

NdNiGe
Space group Pnma (No. 62), 12 atoms in the conventional cell
Cell: a = 7.161 Å, b = 4.328 Å, c = 7.210 Å
Nd ×4 at 0.5131 0.2500 0.2030
Ni ×4 at 0.3130 0.2500 0.5810
Ge ×4 at 0.1926 0.2500 0.9096
Volume 55.9 Å³ per formula unit, formation energy -57 kcal/mol

* * *

Crystal structures (±0.05 eV/atom)

### TbNdNi2Ge4
Space group Amm2 (No. 38), 16 atoms in the conventional cell
Cell: a = 4.129 Å, b = 4.132 Å, c = 16.659 Å
Tb ×2 at 0.5000 0.5000 0.6083; neighbours 10 Ge at 3.12–3.24 Å, 5 Ni at 3.15–3.52 Å, 4 Tb at 4.13 Å, 2 Nd at 4.15 Å
Nd ×2 at 0.0000 0.0000 0.8924; neighbours 10 Ge at 3.12–3.25 Å, 5 Ni at 3.16–3.55 Å, 4 Nd at 4.13 Å, 2 Tb at 4.15 Å
Ni ×2 at 0.0000 0.0000 0.6795; neighbours 5 Ge at 2.28–2.37 Å, 4 Tb at 3.15 Å, 1 Nd at 3.55 Å
Ni ×2 at 0.5000 0.5000 0.8198; neighbours 5 Ge at 2.31–2.38 Å, 4 Nd at 3.16 Å, 1 Tb at 3.52 Å
Ge ×2 at 0.0000 0.5000 0.7495; neighbours 4 Ni at 2.37 Å, 2 Tb at 3.13 Å, 2 Nd at 3.15 Å
Ge ×2 at 0.5000 0.0000 0.7489; neighbours 4 Ni at 2.37 Å, 2 Tb at 3.12 Å, 2 Nd at 3.16 Å
Ge ×2 at 0.0000 0.0000 0.5428; neighbours 1 Ni at 2.28 Å, 2 Ge at 2.50 Å, 4 Tb at 3.12 Å, 2 Nd at 3.25 Å
Ge ×2 at 0.5000 0.5000 0.9586; neighbours 1 Ni at 2.31 Å, 2 Ge at 2.50 Å, 4 Nd at 3.12 Å, 2 Tb at 3.24 Å
Volume 142.1 Å³ per formula unit, formation energy -0.817 eV/atom

### Nd4GeO8
Space group Pnma (No. 62), 52 atoms in the conventional cell
Cell: a = 17.753 Å, b = 7.435 Å, c = 5.710 Å
Nd ×8 at 0.1037 0.9906 0.0207; neighbours 7 O at 2.31–2.74 Å
Nd ×4 at 0.7821 0.2500 0.4587; neighbours 8 O at 2.22–3.28 Å
Nd ×4 at 0.9877 0.2500 0.4834; neighbours 7 O at 2.33–2.53 Å
Ge ×4 at 0.1927 0.2500 0.5081; neighbours 4 O at 1.76–1.77 Å
O ×4 at 0.6261 0.7500 0.2236; neighbours 4 Nd at 2.22–2.44 Å
O ×4 at 0.8385 0.7500 0.2002; neighbours 1 Ge at 1.76 Å, 3 Nd at 2.52–2.55 Å
O ×4 at 0.3842 0.2500 0.2684; neighbours 4 Nd at 2.23–2.33 Å
O ×8 at 0.2462 0.4395 0.4282; neighbours 1 Ge at 1.76 Å, 3 Nd at 2.45–2.74 Å
O ×8 at 0.0058 0.4810 0.7576; neighbours 4 Nd at 2.31–2.43 Å
O ×4 at 0.8822 0.7500 0.6976; neighbours 1 Ge at 1.77 Å, 4 Nd at 2.52–3.28 Å
Volume 188.4 Å³ per formula unit, formation energy -3.435 eV/atom

### Nd2GeO5
Space group P2_1/c (No. 14), 32 atoms in the conventional cell
Cell: a = 9.945 Å, b = 7.211 Å, c = 6.926 Å, β = 106.39 °
Nd ×4 at 0.9739 0.8800 0.7542; neighbours 7 O at 2.36–2.60 Å
Nd ×4 at 0.3491 0.3491 0.5693; neighbours 8 O at 2.31–2.60 Å
Ge ×4 at 0.2915 0.8669 0.5091; neighbours 3 O at 1.84–1.96 Å
O ×4 at 0.1086 0.1176 0.9504; neighbours 4 Nd at 2.31–2.41 Å
O ×4 at 0.5338 0.6022 0.6995; neighbours 1 O at 1.51 Å, 3 Nd at 2.46–2.57 Å
O ×4 at 0.1017 0.8592 0.4756; neighbours 1 Ge at 1.84 Å, 3 Nd at 2.42–2.60 Å
O ×4 at 0.2818 0.4208 0.8534; neighbours 1 Ge at 1.86 Å, 3 Nd at 2.31–2.46 Å
O ×4 at 0.3163 0.4630 0.2379; neighbours 1 O at 1.51 Å, 1 Ge at 1.96 Å, 2 Nd at 2.37–2.60 Å
Volume 119.1 Å³ per formula unit, formation energy -2.713 eV/atom

### NdPd2Ge
Space group Pnma (No. 62), 16 atoms in the conventional cell
Cell: a = 7.594 Å, b = 6.943 Å, c = 5.634 Å
Nd ×4 at 0.5348 0.2500 0.8517; neighbours 10 Pd at 3.02–3.59 Å, 5 Ge at 3.04–3.71 Å, 4 Nd at 3.89–3.97 Å
Ge ×4 at 0.8783 0.2500 0.1513; neighbours 6 Pd at 2.52–2.67 Å, 5 Nd at 3.04–3.71 Å
Pd ×8 at 0.6760 0.0517 0.4095; neighbours 3 Ge at 2.52–2.67 Å, 4 Pd at 2.75–3.12 Å, 5 Nd at 3.02–3.59 Å
Volume 74.3 Å³ per formula unit, formation energy -0.958 eV/atom

### NdPd2Ge2
Space group I4/mmm (No. 139), 10 atoms in the conventional cell
Cell: a = 4.248 Å, c = 10.133 Å
Nd ×2 at 0.5000 0.5000 0.5000; neighbours 10 Ge at 3.25–3.84 Å, 8 Pd at 3.31 Å, 4 Nd at 4.25 Å
Ge ×4 at 0.5000 0.5000 0.8789; neighbours 1 Ge at 2.46 Å, 4 Pd at 2.49 Å, 5 Nd at 3.25–3.84 Å
Pd ×4 at 0.0000 0.5000 0.7500; neighbours 4 Ge at 2.49 Å, 4 Pd at 3.00 Å, 4 Nd at 3.31 Å
Volume 91.4 Å³ per formula unit, formation energy -0.924 eV/atom

### Nd2PdGe6
Space group Amm2 (No. 38), 18 atoms in the conventional cell
Cell: a = 4.127 Å, b = 4.046 Å, c = 22.035 Å
Nd ×2 at 0.0000 0.5000 0.7210; neighbours 10 Ge at 3.04–3.21 Å, 6 Nd at 4.05–4.15 Å
Nd ×2 at 0.0000 0.0000 0.8855; neighbours 10 Ge at 3.12–3.37 Å, 4 Pd at 3.16 Å, 6 Nd at 4.05–4.15 Å
Ge ×2 at 0.0000 0.0000 0.5051; neighbours 1 Ge at 2.46 Å, 2 Pd at 2.48 Å, 2 Nd at 3.32 Å
Ge ×2 at 0.0000 0.0000 0.6169; neighbours 1 Ge at 2.46 Å, 2 Nd at 3.06 Å
Ge ×2 at 0.5000 0.5000 0.5063; neighbours 2 Pd at 2.46 Å, 1 Ge at 2.46 Å, 2 Nd at 3.37 Å
Ge ×2 at 0.5000 0.5000 0.6182; neighbours 1 Ge at 2.46 Å, 2 Nd at 3.06 Å
Ge ×2 at 0.5000 0.5000 0.8327; neighbours 1 Pd at 2.43 Å, 2 Ge at 2.52 Å, 6 Nd at 3.12–3.21 Å
Ge ×2 at 0.5000 0.0000 0.7645; neighbours 2 Ge at 2.52 Å, 6 Nd at 3.04–3.37 Å
Pd ×2 at 0.5000 0.5000 0.9430; neighbours 5 Ge at 2.43–2.48 Å, 4 Nd at 3.16 Å
Volume 184.0 Å³ per formula unit, formation energy -0.608 eV/atom

### NdPt4Ge12
Space group Im-3 (No. 204), 34 atoms in the conventional cell
Cell: a = 8.580 Å
Nd ×2 at 0.5000 0.5000 0.5000; neighbours 12 Ge at 3.30 Å, 8 Pt at 3.72 Å
Ge ×24 at 0.1460 0.5000 0.3488; neighbours 2 Pt at 2.47 Å, 2 Ge at 2.51–2.60 Å, 1 Nd at 3.30 Å
Pt ×8 at 0.7500 0.7500 0.2500; neighbours 6 Ge at 2.47 Å, 2 Nd at 3.72 Å
Volume 315.9 Å³ per formula unit, formation energy -0.384 eV/atom

### Nd2Rh3Ge5
Space group Ibam (No. 72), 40 atoms in the conventional cell
Cell: a = 10.064 Å, b = 11.952 Å, c = 5.932 Å
Nd ×8 at 0.7694 0.6343 0.0000; neighbours 10 Ge at 2.98–3.27 Å, 7 Rh at 3.15–3.52 Å, 4 Nd at 4.07–4.37 Å
Ge ×4 at 0.0000 0.5000 0.2500; neighbours 4 Rh at 2.48 Å, 4 Nd at 3.19 Å
Ge ×8 at 0.3381 0.4015 0.5000; neighbours 3 Rh at 2.39–2.50 Å, 2 Ge at 2.65 Å, 4 Nd at 2.98–3.27 Å
Ge ×8 at 0.0000 0.7786 0.2500; neighbours 3 Rh at 2.46–2.65 Å, 2 Ge at 2.65 Å, 4 Nd at 3.25 Å
Rh ×4 at 0.0000 0.0000 0.7500; neighbours 6 Ge at 2.50–2.65 Å, 2 Rh at 2.97 Å, 4 Nd at 3.48 Å
Rh ×8 at 0.8941 0.3593 0.0000; neighbours 5 Ge at 2.39–2.48 Å, 5 Nd at 3.15–3.52 Å
Volume 178.4 Å³ per formula unit, formation energy -0.900 eV/atom